# Polymorphs of Ag7PSe6 (calculated, machine-learned potential, ±9 kJ/mol)

1) P1, 311.5 Å³ per formula unit, relative energy 32.1 kJ/mol
   Ag: 3 to 5 Se at 2.56–3.22 Å
   P: 4 Se at 2.19–2.24 Å
   Se: 3 to 7 Ag at 2.56–3.22 Å, 0 to 1 P at 2.19–2.24 Å

2) P2_13, 305.7 Å³ per formula unit, relative energy 0.0 kJ/mol
   Ag: 2 to 4 Se at 2.50–3.05 Å
   P: 4 Se at 2.21–2.23 Å
   Se: 0 to 1 P at 2.21–2.23 Å, 3 to 7 Ag at 2.50–3.05 Å